Crystal structures (computed, from a machine-learned potential, ±5 kJ/mol per atom)

### TbRh5Ge3
Space group P6_3/m (No. 176), 108 atoms in the conventional cell
Cell: a = 22.391 Å, c = 3.865 Å
Tb ×6 at 0.9645 0.7346 0.7500; neighbours 6 Ge at 3.05–3.10 Å, 12 Rh at 3.08–3.69 Å, 2 Tb at 3.87 Å
Tb ×6 at 0.8606 0.3829 0.7500; neighbours 6 Ge at 3.03–3.14 Å, 12 Rh at 3.05–3.55 Å, 2 Tb at 3.87 Å
Ge ×6 at 0.8263 0.8892 0.7500; neighbours 7 Rh at 2.39–2.56 Å, 2 Tb at 3.10 Å
Ge ×6 at 0.4723 0.6369 0.7500; neighbours 6 Rh at 2.43–2.55 Å, 2 Ge at 2.82–2.85 Å, 2 Tb at 3.03 Å
Ge ×6 at 0.5119 0.7778 0.7500; neighbours 6 Rh at 2.43–2.55 Å, 2 Ge at 2.82–2.85 Å, 2 Tb at 3.03 Å
Ge ×6 at 0.6152 0.7387 0.7500; neighbours 6 Rh at 2.43–2.54 Å, 2 Ge at 2.85 Å, 2 Tb at 3.08 Å
Ge ×6 at 0.5690 0.9834 0.7500; neighbours 7 Rh at 2.40–2.51 Å, 2 Tb at 3.14 Å
Ge ×6 at 0.7658 0.6837 0.7500; neighbours 7 Rh at 2.42–2.51 Å, 2 Tb at 3.05 Å
Rh ×6 at 0.3904 0.7432 0.7500; neighbours 2 Ge at 2.43 Å, 6 Rh at 2.67–2.81 Å, 2 Tb at 3.05 Å
Rh ×6 at 0.7520 0.4483 0.7500; neighbours 4 Ge at 2.55 Å, 6 Rh at 2.81–2.88 Å, 2 Tb at 3.40 Å
Rh ×6 at 0.7057 0.8598 0.7500; neighbours 4 Ge at 2.44–2.51 Å, 5 Rh at 2.79–2.92 Å, 3 Tb at 3.08–3.45 Å
Rh ×6 at 0.4513 0.9576 0.7500; neighbours 4 Ge at 2.40–2.51 Å, 5 Rh at 2.76–2.87 Å, 3 Tb at 3.18–3.55 Å
Rh ×6 at 0.7948 0.5928 0.7500; neighbours 5 Ge at 2.43–2.53 Å, 6 Rh at 2.81–2.92 Å, 2 Tb at 3.50–3.53 Å
Rh ×6 at 0.8595 0.8030 0.7500; neighbours 4 Ge at 2.39–2.47 Å, 5 Rh at 2.75–2.96 Å, 3 Tb at 3.17–3.39 Å
Rh ×6 at 0.6050 0.8982 0.7500; neighbours 4 Ge at 2.41–2.50 Å, 5 Rh at 2.79–2.87 Å, 3 Tb at 3.19–3.43 Å
Rh ×6 at 0.9930 0.9117 0.7500; neighbours 3 Ge at 2.40–2.56 Å, 9 Rh at 2.71–3.30 Å, 1 Tb at 3.69 Å
Rh ×6 at 0.8952 0.5528 0.7500; neighbours 5 Ge at 2.44–2.54 Å, 6 Rh at 2.81–2.90 Å, 2 Tb at 3.48–3.56 Å
Rh ×6 at 0.6444 0.6481 0.7500; neighbours 4 Ge at 2.42–2.50 Å, 5 Rh at 2.76–2.90 Å, 3 Tb at 3.12–3.55 Å
Volume 139.9 Å³ per formula unit, formation energy -643 kJ/mol

---

### Tb2Rh3Ge5
Space group Ibam (No. 72), 40 atoms in the conventional cell
Cell: a = 10.013 Å, b = 11.823 Å, c = 5.878 Å
Tb ×8 at 0.2706 0.8646 0.5000; neighbours 10 Ge at 2.95–3.24 Å, 7 Rh at 3.11–3.50 Å, 4 Tb at 4.02–4.35 Å
Ge ×8 at 0.8358 0.0972 0.0000; neighbours 3 Rh at 2.36–2.49 Å, 2 Ge at 2.64 Å, 4 Tb at 2.95–3.23 Å
Ge ×8 at 0.5000 0.2800 0.7500; neighbours 3 Rh at 2.44–2.60 Å, 2 Ge at 2.64 Å, 4 Tb at 3.22–3.24 Å
Ge ×4 at 0.5000 0.0000 0.7500; neighbours 4 Rh at 2.47 Å, 4 Tb at 3.16 Å
Rh ×8 at 0.6061 0.1418 0.0000; neighbours 5 Ge at 2.36–2.47 Å, 5 Tb at 3.11–3.50 Å
Rh ×4 at 0.5000 0.5000 0.7500; neighbours 6 Ge at 2.49–2.60 Å, 2 Rh at 2.94 Å, 4 Tb at 3.47 Å
Volume 173.9 Å³ per formula unit, formation energy -832 kJ/mol

Crystal structures (±0.07 eV per atom)

TbRh2Ge2
Space group I4/mmm (No. 139), 10 atoms in the conventional cell
Cell: a = 4.092 Å, c = 10.215 Å
Tb ×2 at 0.0000 0.0000 0.0000; neighbours 10 Ge at 3.15–3.86 Å, 8 Rh at 3.27 Å, 4 Tb at 4.09 Å
Ge ×4 at 0.0000 0.0000 0.6220; neighbours 4 Rh at 2.43 Å, 1 Ge at 2.49 Å, 5 Tb at 3.15–3.86 Å
Rh ×4 at 0.5000 0.0000 0.7500; neighbours 4 Ge at 2.43 Å, 4 Rh at 2.89 Å, 4 Tb at 3.27 Å
Volume 85.5 Å³ per formula unit, formation energy −4.82 eV per formula unit
Same arrangement of atoms: TbIr2Si2, TmFe2Si2, CeRh2Si2, CeAu2Ge2

---

TcRhGe2
Space group Cm (No. 8), 8 atoms in the conventional cell
Cell: a = 9.149 Å, b = 2.982 Å, c = 4.295 Å, β = 105.44 °
Tc ×2 at 0.8840 0.0000 0.8262; neighbours 7 Ge at 2.55–2.64 Å, 4 Rh at 2.89–3.08 Å, 2 Tc at 2.98 Å
Ge ×2 at 0.8750 0.5000 0.3154; neighbours 3 Rh at 2.52–2.62 Å, 4 Tc at 2.60–2.64 Å, 2 Ge at 2.87 Å
Ge ×2 at 0.6228 0.0000 0.9302; neighbours 3 Tc at 2.55–2.58 Å, 4 Rh at 2.61 Å, 2 Ge at 2.87 Å
Rh ×2 at 0.6185 0.5000 0.4282; neighbours 7 Ge at 2.52–2.62 Å, 4 Tc at 2.89–3.08 Å, 2 Rh at 2.98 Å
Volume 56.5 Å³ per formula unit, formation energy −1.11 eV per formula unit

---

ThRh2Ge2
Space group I4/mmm (No. 139), 10 atoms in the conventional cell
Cell: a = 4.145 Å, c = 10.309 Å
Th ×2 at 0.0000 0.0000 0.0000; neighbours 10 Ge at 3.19–3.90 Å, 8 Rh at 3.31 Å, 4 Th at 4.14 Å
Ge ×4 at 0.5000 0.5000 0.1217; neighbours 4 Rh at 2.46 Å, 1 Ge at 2.51 Å, 5 Th at 3.19–3.90 Å
Rh ×4 at 0.5000 0.0000 0.2500; neighbours 4 Ge at 2.46 Å, 4 Rh at 2.93 Å, 4 Th at 3.31 Å
Volume 88.6 Å³ per formula unit, formation energy −4.79 eV per formula unit
Same arrangement of atoms: HoRh2Si2, ThFe2Ge2, TmNi2Si2, GdNi2Ge2